Reaction energies between solids at 0 K (calculated)

2 WO3 + ThO2 = ThW2O8   0.22 ± 0.18 eV
5 Na2O + Nb2O5 = 2 Na5NbO5   -6.45 ± 0.4 eV
3 Cs2O + Er2O3 = 2 Cs3ErO3   -0.62 ± 0.2 eV
PdCl2 + 2 PbCl2 = PdPb2Cl6   0.02 ± 0.07 eV
PbO + 3 GeO2 = PbGe3O7   0.08 ± 0.18 eV
3 Ta2O5 + 7 Bi2O3 = 2 Bi7Ta3O18   -3.10 ± 0.7 eV
3 CaO + 2 MoO2 = Ca3Mo2O7   -0.08 ± 0.2 eV
ZnO + 2 WO3 = ZnW2O7   0.14 ± 0.17 eV
Na2O + 2 Sb2O3 = Na2Sb4O7   -2.08 ± 0.2 eV
3 Li2O + 5 Fe2O3 = 2 Li3Fe5O9   -0.39 ± 0.6 eV

* * *

Average voltages against Na, lowest structures at 0 K

| composition without Na | step | Na per unit of it | voltage against Na metal (V) | ± (V) |
| --- | --- | --- | --- | --- |
| W2PO8 | W2PO8 to NaW2PO8 | 0 to 1 | 2.45 | 0.14 |
| W3PO11 | W3PO11 to NaW12P4O44 | 0 to 0.25 | 3.10 | 0.4 |

* * *

Crystal structures (±0.03 eV/atom)

### LiW2P3O13
Space group P2_1/c (No. 14), 76 atoms in the conventional cell
Cell: a = 9.162 Å, b = 19.039 Å, c = 6.349 Å, β = 102.03 °
Li ×4 at 0.6731 0.2081 0.8000
P ×4 at 0.9785 0.6732 0.8026
P ×4 at 0.7160 0.9104 0.7375
P ×4 at 0.7024 0.0353 0.0009
W ×4 at 0.9243 0.3356 0.6706
W ×4 at 0.6177 0.6205 0.6982
O ×4 at 0.9212 0.1564 0.8560
O ×4 at 0.9376 0.7507 0.7919
O ×4 at 0.9270 0.3474 0.9796
O ×4 at 0.8453 0.4336 0.6314
O ×4 at 0.8709 0.8811 0.7647
O ×4 at 0.7647 0.2829 0.6254
O ×4 at 0.8371 0.6290 0.7546
O ×4 at 0.7419 0.9903 0.8098
O ×4 at 0.6345 0.5127 0.6423
O ×4 at 0.6232 0.8761 0.8809
O ×4 at 0.5525 0.7035 0.7256
O ×4 at 0.6309 0.5890 0.0066
O ×4 at 0.6054 0.0944 0.8890
Volume 270.8 Å³ per formula unit, formation energy -2.320 eV/atom

### LiWPO5
Space group P-1 (No. 2), 32 atoms in the conventional cell
Cell: a = 7.045 Å, b = 7.269 Å, c = 7.888 Å, α = 89.97 °, β = 87.22 °, γ = 63.30 °
Li ×2 at 0.3122 0.1970 0.5645
Li ×2 at 0.1984 0.7246 0.9331
P ×2 at 0.2242 0.2525 0.9008
P ×2 at 0.2749 0.7577 0.5991
W ×2 at 0.2477 0.5018 0.2534
W ×2 at 0.2481 0.9993 0.2466
O ×2 at 0.1292 0.1430 0.0191
O ×2 at 0.0814 0.3425 0.7501
O ×2 at 0.2340 0.2582 0.3188
O ×2 at 0.2464 0.4242 0.9979
O ×2 at 0.2461 0.5953 0.4963
O ×2 at 0.4345 0.0972 0.8159
O ×2 at 0.0666 0.9094 0.6881
O ×2 at 0.2695 0.7370 0.1651
O ×2 at 0.6337 0.1246 0.5158
O ×2 at 0.4227 0.6560 0.7438
Volume 90.1 Å³ per formula unit, formation energy -2.281 eV/atom

### LiWP4O12
Space group P2_1/c (No. 14), 72 atoms in the conventional cell
Cell: a = 7.731 Å, b = 12.873 Å, c = 12.022 Å, β = 129.16 °
Li ×4 at 0.5689 0.7704 0.5210
P ×4 at 0.6553 0.4300 0.7131
P ×4 at 0.5782 0.6413 0.7456
P ×4 at 0.7917 0.1354 0.7458
P ×4 at 0.9422 0.9215 0.7669
W ×4 at 0.8607 0.2152 0.4958
O ×4 at 0.4697 0.7268 0.6364
O ×4 at 0.7577 0.8844 0.6228
O ×4 at 0.7734 0.1516 0.6164
O ×4 at 0.5247 0.3500 0.6023
O ×4 at 0.5162 0.5366 0.6595
O ×4 at 0.0813 0.7140 0.6371
O ×4 at 0.2674 0.9135 0.6386
O ×4 at 0.8617 0.4695 0.7256
O ×4 at 0.9617 0.3526 0.6078
O ×4 at 0.1210 0.5244 0.6897
O ×4 at 0.5393 0.1317 0.6847
O ×4 at 0.1802 0.1503 0.6372
Volume 231.9 Å³ per formula unit, formation energy -2.282 eV/atom

### Li2WP2O8
Space group P2_1/c (No. 14), 26 atoms in the conventional cell
Cell: a = 5.052 Å, b = 7.880 Å, c = 8.884 Å, β = 122.09 °
Li ×4 at 0.0145 0.6271 0.9113
P ×4 at 0.3377 0.8050 0.8014
W ×2 at 0.0000 0.0000 0.0000
O ×4 at 0.2698 0.8449 0.9474
O ×4 at 0.8033 0.4282 0.8472
O ×4 at 0.6995 0.8036 0.8914
O ×4 at 0.7958 0.1225 0.7622
Volume 149.8 Å³ per formula unit, formation energy -2.404 eV/atom

* * *

Crystal structures (±1.2 kcal/mol per atom)

### LiWP4O12
Space group P2_1/c (No. 14), 72 atoms in the conventional cell
Cell: a = 12.207 Å, b = 7.763 Å, c = 12.703 Å, β = 116.23 °
Li ×4 at 0.3816 0.9420 0.3487
P ×4 at 0.2040 0.6604 0.1562
P ×4 at 0.3481 0.4554 0.0654
P ×4 at 0.7264 0.7868 0.1151
P ×4 at 0.9552 0.9463 0.2767
W ×4 at 0.2110 0.8005 0.9153
O ×4 at 0.1740 0.7892 0.0613
O ×4 at 0.2482 0.3206 0.9808
O ×4 at 0.3071 0.0340 0.9310
O ×4 at 0.3466 0.6113 0.9932
O ×4 at 0.2879 0.5110 0.1495
O ×4 at 0.6471 0.6840 0.1500
O ×4 at 0.5338 0.8738 0.3657
O ×4 at 0.7405 0.2387 0.2234
O ×4 at 0.9193 0.3938 0.1432
O ×4 at 0.9431 0.0500 0.1734
O ×4 at 0.8608 0.7927 0.2282
O ×4 at 0.0860 0.5570 0.1402
Volume 269.9 Å³ per formula unit, formation energy -930 kcal/mol

### SmAu2Bi
Space group Fm-3m (No. 225), 16 atoms in the conventional cell
Cell: a = 7.138 Å
Sm ×4 at 0.5000 0.5000 0.5000
Bi ×4 at 0.0000 0.0000 0.0000
Au ×8 at 0.7500 0.7500 0.2500
Volume 90.9 Å³ per formula unit, formation energy -52 kcal/mol

### LiGd6In2O12
Space group R3 (No. 146), 63 atoms in the conventional cell
Cell: a = 9.763 Å, c = 10.950 Å
Li ×3 at 0.0000 0.0000 0.2152
Gd ×9 at 0.7621 0.0475 0.3055
Gd ×9 at 0.7356 0.7697 0.7046
In ×3 at 0.0000 0.0000 0.9838
In ×3 at 0.0000 0.0000 0.4968
O ×9 at 0.5220 0.6423 0.5710
O ×9 at 0.6326 0.1312 0.4412
O ×9 at 0.8191 0.8494 0.3646
O ×9 at 0.8382 0.0217 0.6211
Volume 301.3 Å³ per formula unit, formation energy -1512 kcal/mol

* * *

Crystal structures (±5 kJ/mol per atom)

W2P3O12
Space group P2_1/c (No. 14), 68 atoms in the conventional cell
Cell: a = 8.502 Å, b = 8.721 Å, c = 14.545 Å, β = 125.23 °
P ×4 at 0.9592 0.2502 0.9923; neighbours 4 O at 1.50–1.57 Å
P ×4 at 0.2503 0.3828 0.3539; neighbours 4 O at 1.51–1.56 Å
P ×4 at 0.5377 0.1141 0.6437; neighbours 4 O at 1.52–1.53 Å
W ×4 at 0.1279 0.0349 0.3793; neighbours 6 O at 1.97–2.05 Å
W ×4 at 0.6310 0.9611 0.8792; neighbours 6 O at 1.88–1.99 Å
O ×4 at 0.8655 0.8605 0.9351; neighbours 1 P at 1.57 Å, 1 W at 1.88 Å
O ×4 at 0.3046 0.8856 0.3760; neighbours 1 P at 1.52 Å, 1 W at 2.01 Å
O ×4 at 0.0255 0.6870 0.1002; neighbours 1 P at 1.53 Å, 1 W at 2.00 Å
O ×4 at 0.5946 0.5702 0.6657; neighbours 1 P at 1.56 Å, 1 W at 1.89 Å
O ×4 at 0.9772 0.3688 0.0722; neighbours 1 P at 1.50 Å, 1 W at 2.03 Å
O ×4 at 0.2085 0.2152 0.3251; neighbours 1 P at 1.51 Å, 1 W at 2.05 Å
O ×4 at 0.3344 0.4147 0.4764; neighbours 1 P at 1.51 Å, 1 W at 1.99 Å
O ×4 at 0.5866 0.9951 0.7340; neighbours 1 P at 1.53 Å, 1 W at 1.94 Å
O ×4 at 0.7775 0.1562 0.9403; neighbours 1 P at 1.51 Å, 1 W at 1.99 Å
O ×4 at 0.5225 0.2716 0.6848; neighbours 1 P at 1.53 Å, 1 W at 1.97 Å
O ×4 at 0.0768 0.4873 0.2795; neighbours 1 P at 1.53 Å, 1 W at 1.97 Å
O ×4 at 0.3428 0.0721 0.5383; neighbours 1 P at 1.52 Å, 1 W at 1.98 Å
Volume 220.2 Å³ per formula unit, formation energy -3702 kJ/mol

Sr2Ca2Mn3TiO12
Space group Pm (No. 6), 40 atoms in the conventional cell
Cell: a = 7.551 Å, b = 7.562 Å, c = 7.566 Å, β = 90.10 °
Sr ×1 at 0.2474 0.5000 0.2376; neighbours 12 O at 2.50–3.05 Å
Sr ×1 at 0.2459 0.5000 0.7409; neighbours 12 O at 2.48–3.02 Å
Sr ×1 at 0.2490 0.0000 0.7551; neighbours 12 O at 2.47–2.95 Å
Sr ×1 at 0.7533 0.0000 0.2593; neighbours 12 O at 2.49–3.02 Å
Ca ×1 at 0.7508 0.5000 0.2433; neighbours 12 O at 2.38–3.05 Å
Ca ×1 at 0.7523 0.5000 0.7521; neighbours 12 O at 2.35–2.86 Å
Ca ×1 at 0.2513 0.0000 0.2484; neighbours 12 O at 2.34–2.97 Å
Ca ×1 at 0.7553 0.0000 0.7699; neighbours 12 O at 2.44–3.12 Å
Ti ×2 at 0.5039 0.2491 0.5026; neighbours 6 O at 1.91–1.97 Å
Mn ×2 at 0.9987 0.2506 0.0018; neighbours 6 O at 1.89–1.92 Å
Mn ×2 at 0.9989 0.2491 0.5012; neighbours 6 O at 1.88–1.93 Å
Mn ×2 at 0.5027 0.2511 0.0011; neighbours 6 O at 1.86–1.94 Å
O ×1 at 0.0217 0.5000 0.9797; neighbours 2 Mn at 1.90 Å, 2 Sr at 2.48–2.59 Å, 2 Ca at 2.66–2.86 Å
O ×1 at 0.9584 0.5000 0.5192; neighbours 2 Mn at 1.93 Å, 2 Ca at 2.35–2.61 Å, 2 Sr at 2.74–3.05 Å
O ×1 at 0.4752 0.5000 0.9787; neighbours 2 Mn at 1.90 Å, 2 Sr at 2.50–2.61 Å, 2 Ca at 2.71–2.89 Å
O ×1 at 0.5358 0.5000 0.5173; neighbours 2 Ti at 1.92 Å, 2 Ca at 2.41–2.64 Å, 2 Sr at 2.77–3.03 Å
O ×1 at 0.9720 0.0000 0.0141; neighbours 2 Mn at 1.91 Å, 2 Ca at 2.47–2.75 Å, 2 Sr at 2.49–2.87 Å
O ×1 at 0.0370 0.0000 0.4715; neighbours 2 Mn at 1.92 Å, 2 Ca at 2.34–3.10 Å, 2 Sr at 2.67 Å
O ×1 at 0.5286 0.0000 0.0146; neighbours 2 Mn at 1.91 Å, 2 Sr at 2.51–2.88 Å, 2 Ca at 2.52–2.74 Å
O ×1 at 0.4681 0.0000 0.4736; neighbours 2 Ti at 1.92 Å, 2 Ca at 2.36–3.12 Å, 2 Sr at 2.70 Å
O ×2 at 0.2486 0.2224 0.0281; neighbours 2 Mn at 1.91–1.94 Å, 1 Ca at 2.37 Å, 3 Sr at 2.63–3.02 Å
O ×2 at 0.2452 0.2786 0.4823; neighbours 1 Mn at 1.88 Å, 1 Ti at 1.97 Å, 3 Sr at 2.50–2.95 Å, 1 Ca at 2.75 Å
O ×2 at 0.7498 0.2777 0.9716; neighbours 2 Mn at 1.89 Å, 3 Ca at 2.36–2.66 Å, 1 Sr at 3.02 Å
O ×2 at 0.7544 0.2114 0.5259; neighbours 1 Mn at 1.88 Å, 1 Ti at 1.92 Å, 3 Ca at 2.44–3.05 Å, 1 Sr at 2.57 Å
O ×2 at 0.9700 0.2737 0.2487; neighbours 2 Mn at 1.89–1.93 Å, 2 Ca at 2.38–2.97 Å, 2 Sr at 2.64–2.71 Å
O ×2 at 0.0176 0.2314 0.7501; neighbours 2 Mn at 1.89–1.92 Å, 2 Sr at 2.47–2.66 Å, 2 Ca at 2.65–2.85 Å
O ×2 at 0.5258 0.2721 0.2452; neighbours 1 Mn at 1.86 Å, 1 Ti at 1.96 Å, 2 Ca at 2.42–2.92 Å, 2 Sr at 2.68–2.72 Å
O ×2 at 0.4834 0.2338 0.7536; neighbours 1 Mn at 1.88 Å, 1 Ti at 1.91 Å, 2 Sr at 2.50–2.70 Å, 2 Ca at 2.71–2.86 Å
Volume 216.0 Å³ per formula unit, formation energy -5317 kJ/mol

Sr2N
Space group R-3m (No. 166), 9 atoms in the conventional cell
Cell: a = 3.835 Å, c = 20.758 Å
Sr ×6 at 0.0000 0.0000 0.2677; neighbours 3 N at 2.60 Å
N ×3 at 0.0000 0.0000 0.0000; neighbours 6 Sr at 2.60 Å
Volume 88.1 Å³ per formula unit, formation energy -176 kJ/mol

CeBrO
Space group R-3m (No. 166), 18 atoms in the conventional cell
Cell: a = 4.016 Å, c = 30.042 Å
Ce ×6 at 0.0000 0.0000 0.2163; neighbours 4 O at 2.36–2.40 Å, 3 Br at 3.03 Å
Br ×6 at 0.3333 0.6667 0.0520; neighbours 3 Ce at 3.03 Å
O ×6 at 0.0000 0.0000 0.1376; neighbours 4 Ce at 2.36–2.40 Å
Volume 69.9 Å³ per formula unit, formation energy -926 kJ/mol

* * *

Polymorphs of LiW2PO8 (±7 meV/atom)

1) P2_1/m, 156.2 Å³ per formula unit, energy above the lowest 28 meV/atom; a = 6.564 Å, b = 5.318 Å, c = 9.061 Å, β = 99.1 °
   Li: 3 O at 1.98–2.17 Å
   P: 4 O at 1.52–1.54 Å
   W: 6 O at 1.82–2.12 Å
   O: 1 to 2 W at 1.82–2.12 Å, 0 to 1 P at 1.52–1.54 Å, 0 to 1 Li at 1.98–2.17 Å
2) P2_12_12_1, 149.2 Å³ per formula unit, energy above the lowest 0 meV/atom; a = 5.190 Å, b = 6.578 Å, c = 17.488 Å
   Li: 4 O at 2.02–2.32 Å
   P: 4 O at 1.51–1.55 Å
   W: 6 O at 1.82–2.17 Å
   O: 0 to 1 P at 1.51–1.55 Å, 0 to 1 Li at 2.02–2.32 Å, 1 to 2 W at 1.82–2.17 Å